## Crystal structures (calculated, ±0.7 kcal/mol per atom)

Li4Fe3TeO12
Space group P2 (No. 3), 20 atoms in the conventional cell
Cell: a = 4.776 Å, b = 8.057 Å, c = 4.878 Å, β = 90.26 °
Li ×1 at 0.5000 0.7015 0.0000
Li ×1 at 0.0000 0.8072 0.0000
Li ×1 at 0.5000 0.3266 0.5000
Li ×1 at 0.0000 0.2017 0.5000
Fe ×1 at 0.0000 0.4236 0.0000
Fe ×1 at 0.5000 0.9000 0.5000
Fe ×1 at 0.0000 0.6020 0.5000
Te ×1 at 0.5000 0.1039 0.0000
O ×2 at 0.7476 0.2610 0.8400
O ×2 at 0.8031 0.5874 0.8211
O ×2 at 0.7036 0.9226 0.8210
O ×2 at 0.1959 0.4320 0.6839
O ×2 at 0.2916 0.0807 0.6716
O ×2 at 0.2559 0.7537 0.6470
Volume 187.7 Å³ per formula unit, formation energy −701 kcal/mol

Li2Fe3TeO8
Space group C2/m (No. 12), 56 atoms in the conventional cell
Cell: a = 10.575 Å, b = 5.928 Å, c = 10.264 Å, β = 108.59 °
Li ×4 at 0.2077 0.5000 0.5699
Li ×4 at 0.2064 0.0000 0.0693
Fe ×8 at 0.0011 0.7505 0.7495
Fe ×2 at 0.5000 0.5000 0.5000
Fe ×2 at 0.0000 0.5000 0.0000
Te ×4 at 0.2510 0.0000 0.7504
O ×4 at 0.4039 0.5000 0.6368
O ×4 at 0.4030 0.0000 0.1343
O ×4 at 0.1326 0.0000 0.8609
O ×4 at 0.1301 0.5000 0.3597
O ×8 at 0.1345 0.2253 0.6380
O ×8 at 0.1305 0.7235 0.1349
Volume 152.5 Å³ per formula unit, formation energy −550 kcal/mol


### Li2Fe3TeO8
Space group P6_3mc (No. 186), 28 atoms in the conventional cell
Cell: a = 5.898 Å, c = 9.643 Å
Li ×2 at 0.6667 0.3333 0.4103
Li ×2 at 0.0000 0.0000 0.4837
Fe ×6 at 0.8284 0.6568 0.7127
Te ×2 at 0.6667 0.3333 0.9847
O ×6 at 0.8271 0.6542 0.0901
O ×6 at 0.5197 0.4803 0.8539
O ×2 at 0.6667 0.3333 0.6082
O ×2 at 0.0000 0.0000 0.7964
Volume 145.2 Å³ per formula unit, formation energy -554 kcal/mol
Same arrangement of atoms: Li2Cr3TeO8, Li2Co3MnO8, Li2MnFe3O8, Li2Cr3WO8

### Li4Fe3V3Te2O16
Space group P1 (No. 1), 28 atoms in the conventional cell
Cell: a = 5.785 Å, b = 5.916 Å, c = 10.203 Å, α = 89.96 °, β = 89.94 °, γ = 61.33 °
Li ×1 at 0.3236 0.3248 0.8991
Li ×1 at 0.0085 0.9986 0.9925
Li ×1 at 0.0013 0.9874 0.4850
Li ×1 at 0.6734 0.6794 0.4094
V ×1 at 0.2011 0.6454 0.2298
V ×1 at 0.3386 0.8025 0.7222
V ×1 at 0.8220 0.8196 0.7168
Fe ×1 at 0.1622 0.1894 0.2222
Fe ×1 at 0.6619 0.1622 0.2158
Fe ×1 at 0.8416 0.3351 0.7110
Te ×1 at 0.3488 0.3009 0.4994
Te ×1 at 0.6744 0.6636 0.0132
O ×1 at 0.1718 0.1452 0.5930
O ×1 at 0.4729 0.0445 0.3599
O ×1 at 0.3289 0.3448 0.1115
O ×1 at 0.0072 0.9896 0.3031
O ×1 at 0.9980 0.0051 0.8094
O ×1 at 0.6791 0.1449 0.5949
O ×1 at 0.0216 0.5032 0.3289
O ×1 at 0.4799 0.5205 0.3241
O ×1 at 0.8444 0.3307 0.0960
O ×1 at 0.1194 0.7219 0.6119
O ×1 at 0.4794 0.5222 0.8111
O ×1 at 0.9753 0.5163 0.8201
O ×1 at 0.6580 0.6639 0.6073
O ×1 at 0.3392 0.8377 0.1087
O ×1 at 0.5153 0.9782 0.8132
O ×1 at 0.8520 0.8221 0.0983
Volume 306.4 Å³ per formula unit, formation energy -1262 kcal/mol

### Li4FeW2TeO12
Space group P1 (No. 1), 40 atoms in the conventional cell
Cell: a = 5.089 Å, b = 7.441 Å, c = 10.842 Å, α = 85.10 °, β = 89.54 °, γ = 89.45 °
Li ×1 at 0.9938 0.7311 0.6990
Li ×1 at 0.0164 0.7274 0.2064
Li ×1 at 0.5047 0.1888 0.4620
Li ×1 at 0.4951 0.1801 0.9720
Li ×1 at 0.9785 0.1813 0.7072
Li ×1 at 0.0056 0.2028 0.2133
Li ×1 at 0.5031 0.7655 0.0001
Li ×1 at 0.5007 0.7323 0.4748
Fe ×1 at 0.9957 0.0026 0.9851
Fe ×1 at 0.0046 0.9896 0.4901
Te ×1 at 0.4985 0.5001 0.2501
Te ×1 at 0.4453 0.4799 0.7503
W ×1 at 0.9884 0.4864 0.4991
W ×1 at 0.5119 0.9951 0.2485
W ×1 at 0.5035 0.9904 0.7450
W ×1 at 0.9751 0.4958 0.0007
O ×1 at 0.3047 0.5737 0.5952
O ×1 at 0.3143 0.5832 0.1062
O ×1 at 0.1388 0.2665 0.4887
O ×1 at 0.1348 0.2743 0.0133
O ×1 at 0.3350 0.9539 0.4045
O ×1 at 0.3186 0.9555 0.9056
O ×1 at 0.2138 0.5806 0.3472
O ×1 at 0.1382 0.5682 0.8417
O ×1 at 0.8023 0.0674 0.3457
O ×1 at 0.7756 0.0902 0.8489
O ×1 at 0.3791 0.2605 0.2549
O ×1 at 0.3201 0.2470 0.7499
O ×1 at 0.6365 0.7477 0.2570
O ×1 at 0.6496 0.7732 0.7595
O ×1 at 0.2128 0.9578 0.1625
O ×1 at 0.1980 0.9473 0.6589
O ×1 at 0.8310 0.4494 0.1778
O ×1 at 0.8452 0.4226 0.6462
O ×1 at 0.7066 0.0632 0.1074
O ×1 at 0.6951 0.0745 0.6047
O ×1 at 0.8909 0.7448 0.0140
O ×1 at 0.8889 0.7383 0.5049
O ×1 at 0.6694 0.4266 0.9518
O ×1 at 0.6793 0.4422 0.4072
Volume 204.5 Å³ per formula unit, formation energy -935 kcal/mol